Relaxed crystal structure (calculated, from a machine-learned potential, ±4 kJ/mol per atom)

K2UC2NS2O8
Space group P2_1/c (No. 14), 64 atoms in the conventional cell
Cell: a = 11.543 Å, b = 7.020 Å, c = 13.330 Å, β = 93.29 °
K ×4 at 0.6726 0.9275 0.1402; neighbours 5 O at 2.63–3.13 Å, 2 S at 3.18–3.21 Å, 1 N at 3.40 Å
K ×4 at 0.9577 0.6501 0.3526; neighbours 8 O at 2.69–3.34 Å, 1 N at 3.08 Å
U ×4 at 0.2443 0.6402 0.0383; neighbours 6 O at 1.78–2.46 Å, 1 N at 2.44 Å
C ×4 at 0.5245 0.5920 0.0227; neighbours 2 O at 1.25 Å, 1 C at 1.52 Å
C ×4 at 0.6498 0.5525 0.3562; neighbours 1 N at 1.18 Å, 1 S at 1.62 Å
S ×4 at 0.5467 0.6739 0.2993; neighbours 1 C at 1.62 Å, 2 K at 3.18–3.21 Å
S ×4 at 0.9484 0.6794 0.0985; neighbours 4 O at 1.45–1.50 Å
N ×4 at 0.2749 0.9638 0.1016; neighbours 1 C at 1.18 Å, 1 U at 2.44 Å, 2 K at 3.08–3.40 Å
O ×4 at 0.7451 0.0441 0.3382; neighbours 1 U at 1.78 Å, 1 K at 2.84 Å
O ×4 at 0.5469 0.2117 0.4491; neighbours 1 C at 1.25 Å, 1 U at 2.46 Å, 1 K at 3.13 Å
O ×4 at 0.9776 0.5168 0.1615; neighbours 1 S at 1.45 Å, 2 K at 2.69–2.74 Å
O ×4 at 0.0550 0.7605 0.0546; neighbours 1 S at 1.50 Å, 1 U at 2.36 Å, 2 K at 2.93–3.01 Å
O ×4 at 0.6328 0.6076 0.0282; neighbours 1 C at 1.25 Å, 1 U at 2.44 Å, 1 K at 2.72 Å
O ×4 at 0.7660 0.2625 0.0853; neighbours 1 U at 1.78 Å, 2 K at 2.71–3.34 Å
O ×4 at 0.8935 0.8310 0.1530; neighbours 1 S at 1.45 Å, 3 K at 2.63–3.00 Å
O ×4 at 0.8715 0.6220 0.0094; neighbours 1 S at 1.50 Å, 1 U at 2.34 Å, 1 K at 2.86 Å
Volume 269.6 Å³ per formula unit, formation energy -2837 kJ/mol